# Relaxed crystal structures (computed, ±0.7 kcal/mol per atom)

### MoWTe2Se2
Space group P3m1 (No. 156), 12 atoms in the conventional cell
Cell: a = 3.390 Å, c = 36.251 Å
Te ×1 at 0.6667 0.3333 0.3395; neighbours 3 W at 2.70 Å
Te ×1 at 0.0000 0.0000 0.0409; neighbours 3 Mo at 2.69 Å
Te ×1 at 0.0000 0.0000 0.1429; neighbours 3 Mo at 2.69 Å
Te ×1 at 0.6667 0.3333 0.2370; neighbours 3 W at 2.70 Å
Mo ×1 at 0.6667 0.3333 0.0918; neighbours 6 Te at 2.69 Å, 6 Mo at 3.39 Å
Mo ×1 at 0.6667 0.3333 0.4736; neighbours 6 Se at 2.55 Å
W ×1 at 0.0000 0.0000 0.2883; neighbours 6 Te at 2.70 Å, 6 W at 3.39 Å
W ×1 at 0.0000 0.0000 0.6492; neighbours 6 Se at 2.55 Å
Se ×1 at 0.6667 0.3333 0.6942; neighbours 3 W at 2.55 Å
Se ×1 at 0.0000 0.0000 0.4287; neighbours 3 Mo at 2.55 Å
Se ×1 at 0.0000 0.0000 0.5185; neighbours 3 Mo at 2.55 Å
Se ×1 at 0.6667 0.3333 0.6042; neighbours 3 W at 2.55 Å
Volume 180.3 Å³ per formula unit, formation energy -58 kcal/mol
Same arrangement of atoms: MoWTe2S2

### MoWTeSe3
Space group P3m1 (No. 156), 12 atoms in the conventional cell
Cell: a = 3.335 Å, c = 35.180 Å
Te ×1 at 0.6667 0.3333 0.7101; neighbours 3 W at 2.69 Å
Te ×1 at 0.6667 0.3333 0.6034; neighbours 3 W at 2.69 Å
Mo ×1 at 0.6667 0.3333 0.4642; neighbours 6 Se at 2.53 Å
Mo ×1 at 0.0000 0.0000 0.2824; neighbours 6 Se at 2.53 Å
W ×1 at 0.6667 0.3333 0.0996; neighbours 6 Se at 2.54 Å
W ×1 at 0.0000 0.0000 0.6568; neighbours 6 Te at 2.69 Å, 6 W at 3.34 Å
Se ×1 at 0.6667 0.3333 0.3292; neighbours 3 Mo at 2.53 Å
Se ×1 at 0.0000 0.0000 0.0527; neighbours 3 W at 2.54 Å
Se ×1 at 0.0000 0.0000 0.4174; neighbours 3 Mo at 2.53 Å
Se ×1 at 0.0000 0.0000 0.1465; neighbours 3 W at 2.54 Å
Se ×1 at 0.0000 0.0000 0.5110; neighbours 3 Mo at 2.53 Å
Se ×1 at 0.6667 0.3333 0.2357; neighbours 3 Mo at 2.53 Å
Volume 169.4 Å³ per formula unit, formation energy -73 kcal/mol

### Tl2Mo9Se11
Space group P-1 (No. 2), 44 atoms in the conventional cell
Cell: a = 9.530 Å, b = 9.569 Å, c = 13.290 Å, α = 90.34 °, β = 110.96 °, γ = 119.61 °
Tl ×2 at 0.6596 0.8298 0.4883; neighbours 7 Se at 3.06–3.58 Å
Tl ×2 at 0.5328 0.2643 0.8029; neighbours 7 Se at 3.05–3.41 Å
Mo ×2 at 0.9113 0.0472 0.0915; neighbours 5 Se at 2.55–2.63 Å, 4 Mo at 2.65–2.73 Å
Mo ×2 at 0.2334 0.1853 0.0951; neighbours 5 Se at 2.50–2.62 Å, 4 Mo at 2.66–2.77 Å
Mo ×2 at 0.0463 0.8614 0.0951; neighbours 5 Se at 2.51–2.62 Å, 4 Mo at 2.65–2.77 Å
Mo ×2 at 0.6485 0.2569 0.2199; neighbours 5 Se at 2.51–2.67 Å, 4 Mo at 2.63–2.78 Å
Mo ×2 at 0.8278 0.5726 0.2202; neighbours 5 Se at 2.51–2.67 Å, 4 Mo at 2.63–2.79 Å
Mo ×2 at 0.9653 0.3928 0.2201; neighbours 5 Se at 2.51–2.67 Å, 4 Mo at 2.63–2.78 Å
Mo ×2 at 0.7827 0.4791 0.4099; neighbours 4 Se at 2.56–2.70 Å, 6 Mo at 2.67–2.79 Å
Mo ×2 at 0.1052 0.6263 0.4099; neighbours 4 Se at 2.55–2.69 Å, 6 Mo at 2.67–2.78 Å
Mo ×2 at 0.9319 0.3049 0.4091; neighbours 4 Se at 2.56–2.70 Å, 6 Mo at 2.68–2.78 Å
Se ×2 at 0.6534 0.0095 0.9186; neighbours 4 Mo at 2.55–2.66 Å, 1 Tl at 3.34 Å
Se ×2 at 0.2750 0.2668 0.9215; neighbours 4 Mo at 2.54–2.66 Å, 1 Tl at 3.37 Å
Se ×2 at 0.9117 0.6447 0.9223; neighbours 4 Mo at 2.54–2.66 Å, 1 Tl at 3.41 Å
Se ×2 at 0.7943 0.0856 0.2349; neighbours 4 Mo at 2.56–2.63 Å, 1 Tl at 3.12 Å
Se ×2 at 0.5282 0.4456 0.2360; neighbours 4 Mo at 2.56–2.62 Å, 1 Tl at 3.12 Å
Se ×2 at 0.1520 0.7069 0.2365; neighbours 4 Mo at 2.55–2.62 Å, 1 Tl at 3.11 Å
Se ×2 at 0.6137 0.1642 0.4028; neighbours 4 Mo at 2.60–2.69 Å, 2 Tl at 3.43–3.58 Å
Se ×2 at 0.9519 0.7900 0.4037; neighbours 4 Mo at 2.60–2.70 Å, 2 Tl at 3.44–3.53 Å
Se ×2 at 0.2415 0.4500 0.4027; neighbours 4 Mo at 2.60–2.70 Å, 2 Tl at 3.42–3.57 Å
Se ×2 at 0.1774 0.0872 0.2590; neighbours 3 Mo at 2.50–2.55 Å, 1 Tl at 3.06 Å
Se ×2 at 0.7034 0.3518 0.0548; neighbours 3 Mo at 2.51 Å, 1 Tl at 3.05 Å
Volume 479.4 Å³ per formula unit, formation energy -283 kcal/mol